Relaxed crystal structure (calculated, ±0.03 eV/atom)

MnCu2SiTe4
Space group I-42m (No. 121), 16 atoms in the conventional cell
Cell: a = 6.066 Å, c = 11.736 Å
Mn ×2 at 0.5000 0.5000 0.0000; neighbours 4 Te at 2.75 Å
Cu ×4 at 0.5000 0.0000 0.2500; neighbours 4 Te at 2.57 Å
Si ×2 at 0.5000 0.5000 0.5000; neighbours 4 Te at 2.52 Å
Te ×8 at 0.2335 0.2335 0.1304; neighbours 1 Si at 2.52 Å, 2 Cu at 2.57 Å, 1 Mn at 2.75 Å
Volume 215.9 Å³ per formula unit, formation energy -0.280 eV/atom
Same arrangement of atoms: Cu2FeGeSe4, AgZn2GaSe4, ZnCu2GeSe4, Fe2AgGaTe4